## Lowest-energy products of mixtures of solids, 0 K (computed, machine-learned potential)

3 GeF4 + 4 La -> 3 Ge + 4 LaF3
Formation energies (kcal/mol): GeF4 -295.5; La 0.0; Ge 0.0; LaF3 -412.2.
ΔE = 3×(0.0) + 4×(-412.2) − 3×(-295.5) − 4×(0.0) ≈ -762 ± 9 kcal/mol

RuBr3 + CsBr: no products of lower energy found

PdI2 + HoI3: no products of lower energy found

SbCl3 + Sc -> Sb + ScCl3
Formation energies (kcal/mol): SbCl3 -93; Sc 0; Sb 0; ScCl3 -227.
ΔE = 1×(0) + 1×(-227) − 1×(-93) − 1×(0) = -134 ± 2 kcal/mol

---

2 VF5 + 5 Sr -> 2 V + 5 SrF2   -3143 ± 30 kJ/mol
IrSe2 + Pm2Se3: no products of lower energy found
5 Ag2Se + SnSe -> 2 Ag + Ag8SnSe6   -12 ± 60 kJ/mol
GeTe + Pb -> Ge + PbTe   -55 ± 11 kJ/mol
HgBr2 + Ru: no products of lower energy found
CuS + CeS2: no products of lower energy found

---

V2O5 + 5 Sr ⟶ 2 V + 5 SrO   -1396 ± 20 kJ/mol
MoO2 + Ta2O5: no products of lower energy found
ThCl4 + LaCl3: no products of lower energy found
TcF4 + InF3: no products of lower energy found
SnBr2 + AgBr: no products of lower energy found
4 PtI2 + 2 TlI3 ⟶ Pt3I8 + Tl2PtI6   -96 ± 14 kJ/mol
SrTe + ZnTe: no products of lower energy found
ThI4 + RbI: no products of lower energy found

---

IrF4 + Au: no products of lower energy found
ZnSe + ZrSe2: no products of lower energy found
CF4 + Ir: no products of lower energy found
IrO2 + Sn = Ir + SnO2   -329 ± 8 kJ/mol
Cs2Te + 3 MnTe = Cs2Mn3Te4   -132 ± 30 kJ/mol
CoBr2 + 3 CsBr = Cs3CoBr5   -44 ± 6 kJ/mol
3 Hg2Br2 + 2 Sm = 6 Hg + 2 SmBr3   -1086 ± 30 kJ/mol
HfI4 + ZnI2: no products of lower energy found
BeI2 + ErI3: no products of lower energy found
2 NiO + 7 Re = 2 Re3Ni + ReO2   -37 ± 20 kJ/mol

---

RuF3 + Pd: no products of lower energy found

FeS + Be = Fe + BeS
Formation energies (eV): FeS -0.93; Be 0.00; Fe 0.00; BeS -2.67.
ΔE = 1×(0.00) + 1×(-2.67) − 1×(-0.93) − 1×(0.00) = -1.74 ± 0.1 eV

MoO2 + ThO2: no products of lower energy found

ScI3 + LaI3: no products of lower energy found

Rb2Se + 2 GeSe2 = Rb2Ge2Se5
Formation energies (eV): Rb2Se -3.75; GeSe2 -0.97; Rb2Ge2Se5 -7.35.
ΔE = 1×(-7.35) − 1×(-3.75) − 2×(-0.97) = -1.66 ± 0.3 eV

2 CeCl3 + 3 Eu = 2 Ce + 3 EuCl2
Formation energies (eV): CeCl3 -10.972; Eu 0.000; Ce 0.000; EuCl2 -8.556.
ΔE = 2×(0.000) + 3×(-8.556) − 2×(-10.972) − 3×(0.000) ≈ -3.72 ± 0.2 eV

---

6 Np2S5 + 5 Os ⟶ 4 Np3S5 + 5 OsS2   −5.53 ± 3 eV
MnBr2 + LiBr: no products of lower energy found
EuF3 + BiF3: no products of lower energy found
Ho2Te3 + 2 Pr ⟶ Ho + HoTe + 2 PrTe   −1.63 ± 0.3 eV